Ba3Y polymorphs (computed, machine-learned potential, ±3 kJ/mol)

1) Fm-3m, 201.9 Å³ per formula unit, relative energy 0.0 kJ/mol; a = 9.312 Å
   Ba (0.750, 0.750, 0.750): 4 Y at 4.03 Å, 10 Ba at 4.03–4.66 Å
   Ba (0.500, 0.500, 0.000): 8 Ba at 4.03 Å, 6 Y at 4.66 Å
   Y (0.000, 0.500, 0.000): 14 Ba at 4.03–4.66 Å

2) P6_3/mmc, 202.4 Å³ per formula unit, relative energy 4.5 kJ/mol; a = 8.334 Å, c = 6.729 Å
   Ba (0.342, 0.171, 0.750): 8 Ba at 4.05–4.28 Å, 4 Y at 4.10–4.17 Å
   Y (0.667, 0.333, 0.250): 12 Ba at 4.10–4.17 Å


Ba3Y2F12 polymorphs (±11 kJ/mol)

A) P4/mbm, 262.0 Å³ per formula unit, energy above the lowest 0.0 kJ/mol; a = 9.571 Å, c = 5.720 Å
   Ba: 12 F at 2.64–3.46 Å
   Y: 7 F at 2.18–2.28 Å
   F: 1 to 2 Y at 2.18–2.28 Å, 2 to 4 Ba at 2.64–3.46 Å

B) P2_1/c, 284.3 Å³ per formula unit, energy above the lowest 114.8 kJ/mol; a = 9.822 Å, b = 10.798 Å, c = 14.299 Å, β = 131.4 °
   Ba: 9 F at 2.50–3.17 Å
   Y: 6 to 7 F at 2.13–2.33 Å
   F: 0 to 2 Y at 2.13–2.33 Å, 0 to 3 Ba at 2.50–3.17 Å


Ba3Y2N4 polymorphs (±6 kJ/mol)

A) Pnna, 203.9 Å³ per formula unit, relative energy 42.5 kJ/mol; a = 6.572 Å, b = 11.848 Å, c = 10.474 Å
   Ba (0.119, 0.155, 0.912): 5 N at 2.69–3.36 Å
   Ba (0.250, 0.500, 0.913): 6 N at 2.93–3.42 Å
   Y (0.250, 0.500, 0.248): 4 N at 2.24–2.27 Å
   Y (0.157, 0.250, 0.250): 4 N at 2.27–2.32 Å
   N (0.378, 0.359, 0.129): 2 Y at 2.24–2.32 Å, 4 Ba at 2.93–3.36 Å
   N (0.004, 0.398, 0.348): 2 Y at 2.27 Å, 4 Ba at 2.69–3.42 Å

B) C2/c, 205.1 Å³ per formula unit, relative energy 0.0 kJ/mol; a = 11.650 Å, b = 10.453 Å, c = 6.743 Å, β = 92.5 °
   Ba (0.610, 0.315, 0.077): 4 N at 2.67–2.90 Å
   Ba (0.500, 0.080, 0.750): 6 N at 2.89–3.12 Å
   Y (0.264, 0.893, 0.583): 4 N at 2.26–2.29 Å
   N (0.612, 0.262, 0.500): 2 Y at 2.26–2.29 Å, 3 Ba at 2.67–2.90 Å
   N (0.309, 0.926, 0.912): 2 Y at 2.28 Å, 4 Ba at 2.69–3.12 Å